# Crystal structures (computed, from a machine-learned potential, ±0.03 eV/atom)

Ba3Yb4O9
Space group R32 (No. 155), 48 atoms in the conventional cell
Cell: a = 5.995 Å, c = 24.966 Å
Ba ×6 at 0.0000 0.0000 0.9180; neighbours 9 O at 2.75–3.37 Å
Ba ×3 at 0.3333 0.6667 0.1667; neighbours 12 O at 2.68–3.32 Å
Yb ×6 at 0.3333 0.6667 0.0096; neighbours 6 O at 2.17–2.36 Å
Yb ×6 at 0.6667 0.3333 0.1154; neighbours 6 O at 2.18–2.24 Å
O ×18 at 0.5448 0.9870 0.9436; neighbours 3 Yb at 2.17–2.36 Å, 3 Ba at 2.77–3.37 Å
O ×9 at 0.3333 0.1131 0.1667; neighbours 2 Yb at 2.18 Å, 4 Ba at 2.68–3.32 Å
Volume 259.1 Å³ per formula unit, formation energy -3.414 eV/atom

Li3Fe2Si2O8
Space group Pc (No. 7), 30 atoms in the conventional cell
Cell: a = 6.398 Å, b = 5.035 Å, c = 10.477 Å, β = 91.09 °
Li ×2 at 0.8819 0.4312 0.8434; neighbours 4 O at 1.86–2.05 Å
Li ×2 at 0.3804 0.9334 0.6618; neighbours 4 O at 1.92–2.07 Å
Li ×2 at 0.6280 0.5396 0.5749; neighbours 4 O at 1.90–2.12 Å
Fe ×2 at 0.3672 0.4238 0.8386; neighbours 4 O at 1.93–2.05 Å
Fe ×2 at 0.8929 0.9352 0.6651; neighbours 4 O at 1.84–1.92 Å
Si ×2 at 0.6295 0.9323 0.9077; neighbours 4 O at 1.60–1.66 Å
Si ×2 at 0.1370 0.4345 0.5875; neighbours 4 O at 1.59–1.67 Å
O ×2 at 0.1243 0.4915 0.9398; neighbours 1 Si at 1.59 Å, 1 Li at 1.86 Å, 1 Fe at 1.93 Å
O ×2 at 0.6315 0.6088 0.9087; neighbours 1 Si at 1.63 Å, 2 Li at 1.90–1.97 Å, 1 Fe at 2.05 Å
O ×2 at 0.8295 0.0459 0.8288; neighbours 1 Si at 1.64 Å, 1 Fe at 1.86 Å, 1 Li at 1.97 Å
O ×2 at 0.4220 0.0386 0.8362; neighbours 1 Si at 1.60 Å, 1 Li at 1.92 Å, 1 Fe at 1.97 Å
O ×2 at 0.9293 0.5587 0.6602; neighbours 1 Si at 1.67 Å, 1 Fe at 1.91 Å, 2 Li at 2.05–2.11 Å
O ×2 at 0.3538 0.5425 0.6541; neighbours 1 Si at 1.63 Å, 2 Li at 1.95–1.98 Å, 1 Fe at 2.02 Å
O ×2 at 0.1269 0.1146 0.6127; neighbours 1 Si at 1.63 Å, 1 Fe at 1.84 Å, 1 Li at 1.92 Å
O ×2 at 0.6493 0.9573 0.5564; neighbours 1 Si at 1.66 Å, 1 Fe at 1.92 Å, 2 Li at 2.07–2.12 Å
Volume 168.7 Å³ per formula unit, formation energy -2.473 eV/atom

Na3Al2Zr2P5SO24
Space group P1 (No. 1), 111 atoms in the conventional cell
Cell: a = 8.556 Å, b = 8.564 Å, c = 21.765 Å, α = 89.86 °, β = 89.97 °, γ = 60.21 °
Na: neighbours 6 to 8 O at 2.29–3.01 Å
Zr: neighbours 6 O at 1.97–2.19 Å
Al: neighbours 6 O at 1.80–2.01 Å
P: neighbours 4 O at 1.50–1.56 Å
S: neighbours 4 O at 1.45–1.48 Å
O: neighbours 0 to 1 S at 1.45–1.48 Å, 0 to 1 Zr at 1.97–2.19 Å, 0 to 1 P at 1.50–1.56 Å, 0 to 2 Na at 2.29–3.01 Å, 0 to 1 Al at 1.80–2.01 Å
Volume 461.3 Å³ per formula unit, formation energy -2.826 eV/atom

Na3SrCPO7
Space group P2_1 (No. 4), 26 atoms in the conventional cell
Cell: a = 5.260 Å, b = 6.843 Å, c = 9.070 Å, β = 91.36 °
Na ×2 at 0.9850 0.6818 0.6623; neighbours 7 O at 2.40–2.93 Å
Na ×2 at 0.5114 0.9522 0.5309; neighbours 7 O at 2.24–2.78 Å
Na ×2 at 0.9788 0.0068 0.9738; neighbours 6 O at 2.24–2.58 Å
Sr ×2 at 0.4703 0.7756 0.1806; neighbours 9 O at 2.49–2.98 Å
P ×2 at 0.5100 0.2344 0.1742; neighbours 4 O at 1.53 Å
C ×2 at 0.9777 0.7491 0.3471; neighbours 3 O at 1.28–1.30 Å
O ×2 at 0.6322 0.9238 0.7870; neighbours 1 P at 1.54 Å, 3 Na at 2.40–2.75 Å, 1 Sr at 2.49 Å
O ×2 at 0.7790 0.2687 0.1175; neighbours 1 P at 1.53 Å, 3 Na at 2.24–2.47 Å, 1 Sr at 2.98 Å
O ×2 at 0.7688 0.7083 0.4107; neighbours 1 C at 1.28 Å, 3 Na at 2.36–2.53 Å, 1 Sr at 2.62 Å
O ×2 at 0.6403 0.6223 0.9464; neighbours 1 P at 1.54 Å, 1 Na at 2.26 Å, 2 Sr at 2.55–2.69 Å
O ×2 at 0.5264 0.1050 0.3124; neighbours 1 P at 1.54 Å, 4 Na at 2.24–2.78 Å, 1 Sr at 2.56 Å
O ×2 at 0.9742 0.7915 0.2073; neighbours 1 C at 1.30 Å, 3 Na at 2.56–2.93 Å, 2 Sr at 2.63–2.66 Å
O ×2 at 0.8121 0.2516 0.5793; neighbours 1 C at 1.28 Å, 3 Na at 2.39–2.62 Å, 1 Sr at 2.67 Å
Volume 163.2 Å³ per formula unit, formation energy -2.504 eV/atom


# Crystal structures (±0.05 eV/atom)

Na4AlTa3Si5SO24
Space group P1 (No. 1), 114 atoms in the conventional cell
Cell: a = 8.768 Å, b = 8.772 Å, c = 22.001 Å, α = 90.05 °, β = 91.47 °, γ = 119.75 °
Na: neighbours 6 to 8 O at 2.25–3.04 Å
Ta: neighbours 6 O at 1.84–2.23 Å
Al: neighbours 5 to 6 O at 1.76–2.24 Å
Si: neighbours 4 O at 1.57–1.68 Å
S: neighbours 4 O at 1.43–1.52 Å
O: neighbours 0 to 1 S at 1.43–1.52 Å, 0 to 3 Na at 2.25–3.04 Å, 0 to 1 Al at 1.76–2.24 Å, 0 to 1 Si at 1.57–1.68 Å, 0 to 1 Ta at 1.84–2.23 Å
Volume 489.5 Å³ per formula unit, formation energy -2.850 eV/atom

PdLa4O7
Space group C2/m (No. 12), 24 atoms in the conventional cell
Cell: a = 13.385 Å, b = 4.045 Å, c = 9.286 Å, β = 133.30 °
La ×4 at 0.4165 0.0000 0.1150; neighbours 8 O at 2.38–2.92 Å
La ×4 at 0.7525 0.5000 0.3435; neighbours 8 O at 2.29–3.41 Å
Pd ×2 at 0.0000 0.0000 0.5000; neighbours 4 O at 2.02 Å
O ×4 at 0.7039 0.5000 0.0539; neighbours 4 La at 2.29–2.49 Å
O ×4 at 0.4124 0.5000 0.6107; neighbours 1 Pd at 2.02 Å, 5 La at 2.52–2.80 Å
O ×4 at 0.6324 0.0000 0.1965; neighbours 5 La at 2.35–3.41 Å
O ×2 at 0.5000 0.0000 0.5000; neighbours 2 Pd at 2.02 Å, 4 La at 2.55–2.92 Å
Volume 183.0 Å³ per formula unit, formation energy -3.227 eV/atom

Li2CoH8C2O10
Space group C2/c (No. 15), 92 atoms in the conventional cell
Cell: a = 8.391 Å, b = 6.606 Å, c = 14.213 Å, β = 103.79 °
Li ×8 at 0.9269 0.3280 0.0427; neighbours 5 O at 2.02–2.13 Å
Co ×4 at 0.0000 0.0586 0.2500; neighbours 6 O at 2.07–2.19 Å
H ×8 at 0.6927 0.4636 0.4471; neighbours 1 O at 0.97 Å
H ×8 at 0.6614 0.5278 0.0513; neighbours 1 O at 0.98 Å
H ×8 at 0.8743 0.6625 0.3686; neighbours 1 O at 0.98 Å
H ×8 at 0.9404 0.6854 0.1117; neighbours 1 O at 0.97 Å
C ×8 at 0.7846 0.2690 0.2987; neighbours 3 O at 1.27–1.30 Å
O ×8 at 0.6995 0.5515 0.5028; neighbours 2 H at 0.97 Å, 2 Li at 2.02–2.13 Å
O ×8 at 0.6662 0.3522 0.3276; neighbours 1 C at 1.28 Å, 1 Co at 2.07 Å
O ×8 at 0.7942 0.2714 0.2110; neighbours 1 C at 1.27 Å, 1 Co at 2.19 Å
O ×8 at 0.9002 0.1746 0.3602; neighbours 1 C at 1.30 Å, 1 Li at 2.02 Å, 1 Co at 2.09 Å
O ×8 at 0.9756 0.6160 0.4130; neighbours 2 H at 0.97 Å, 2 Li at 2.02–2.11 Å
Volume 191.3 Å³ per formula unit, formation energy -1.457 eV/atom

RhSn2
Space group Cmce (No. 64), 24 atoms in the conventional cell
Cell: a = 12.172 Å, b = 6.262 Å, c = 6.258 Å
Sn ×8 at 0.0000 0.6621 0.3382; neighbours 4 Rh at 2.75 Å, 7 Sn at 2.87–3.32 Å
Sn ×8 at 0.2500 0.2535 0.2500; neighbours 4 Rh at 2.72–2.75 Å, 6 Sn at 3.13–3.15 Å
Rh ×8 at 0.8817 0.5000 0.0000; neighbours 8 Sn at 2.72–2.75 Å, 1 Rh at 2.88 Å
Volume 59.6 Å³ per formula unit, formation energy -0.471 eV/atom

CuTm2O4
Space group P2_1/c (No. 14), 14 atoms in the conventional cell
Cell: a = 6.062 Å, b = 5.384 Å, c = 5.460 Å, β = 109.52 °
Tm ×4 at 0.1931 0.0206 0.3258; neighbours 7 O at 2.19–2.54 Å
Cu ×2 at 0.5000 0.0000 0.0000; neighbours 4 O at 1.96 Å
O ×4 at 0.4657 0.1978 0.6851; neighbours 2 Cu at 1.96 Å, 3 Tm at 2.31–2.54 Å
O ×4 at 0.9723 0.2528 0.4957; neighbours 4 Tm at 2.19–2.25 Å
Volume 84.0 Å³ per formula unit, formation energy -3.041 eV/atom

KVMoO6
Space group Pnma (No. 62), 36 atoms in the conventional cell
Cell: a = 10.194 Å, b = 3.703 Å, c = 13.283 Å
K ×4 at 0.1148 0.7500 0.8601; neighbours 9 O at 2.66–3.33 Å
V ×4 at 0.5149 0.7500 0.1069; neighbours 6 O at 1.62–2.39 Å
Mo ×4 at 0.2406 0.7500 0.5757; neighbours 6 O at 1.70–2.33 Å
O ×4 at 0.6778 0.7500 0.0930; neighbours 1 V at 1.67 Å, 1 Mo at 2.33 Å, 2 K at 2.88 Å
O ×4 at 0.3935 0.7500 0.5209; neighbours 1 Mo at 1.72 Å, 3 K at 2.75–2.83 Å
O ×4 at 0.4878 0.7500 0.2268; neighbours 1 V at 1.62 Å, 2 K at 2.77 Å
O ×4 at 0.2728 0.7500 0.7012; neighbours 1 Mo at 1.70 Å, 1 K at 2.66 Å
O ×4 at 0.0284 0.7500 0.5727; neighbours 3 V at 1.96–2.39 Å, 1 Mo at 2.16 Å
O ×4 at 0.3105 0.7500 0.0609; neighbours 2 Mo at 1.93 Å, 1 V at 2.17 Å, 1 K at 3.33 Å
Volume 125.4 Å³ per formula unit, formation energy -2.252 eV/atom

SrCaSnP2O8
Space group P-1 (No. 2), 26 atoms in the conventional cell
Cell: a = 5.319 Å, b = 6.603 Å, c = 10.886 Å, α = 106.44 °, β = 90.30 °, γ = 90.01 °
Sr ×2 at 0.2503 0.7784 0.0472; neighbours 10 O at 2.52–2.93 Å
Ca ×2 at 0.2466 0.4124 0.6953; neighbours 7 O at 2.31–2.73 Å
Sn ×2 at 0.7454 0.8628 0.6235; neighbours 6 O at 2.09–2.87 Å
P ×2 at 0.2523 0.4051 0.1939; neighbours 4 O at 1.53–1.56 Å
P ×2 at 0.7528 0.0138 0.2393; neighbours 4 O at 1.51–1.57 Å
O ×2 at 0.9824 0.5424 0.8723; neighbours 1 P at 1.53 Å, 1 Ca at 2.35 Å, 2 Sr at 2.52–2.80 Å
O ×2 at 0.4857 0.4575 0.1277; neighbours 1 P at 1.53 Å, 1 Ca at 2.35 Å, 2 Sr at 2.52–2.80 Å
O ×2 at 0.7478 0.8327 0.8098; neighbours 1 P at 1.56 Å, 1 Sn at 2.09 Å, 1 Sr at 2.60 Å
O ×2 at 0.0169 0.0993 0.7179; neighbours 1 P at 1.57 Å, 1 Sn at 2.16 Å, 1 Ca at 2.47 Å, 1 Sr at 2.84 Å
O ×2 at 0.2466 0.7560 0.6816; neighbours 1 P at 1.52 Å, 1 Ca at 2.31 Å, 2 Sn at 2.86 Å
O ×2 at 0.2486 0.0315 0.9047; neighbours 1 P at 1.51 Å, 3 Sr at 2.58–2.93 Å
O ×2 at 0.2540 0.5260 0.3367; neighbours 1 P at 1.53 Å, 1 Sn at 2.72 Å, 2 Ca at 2.73 Å
O ×2 at 0.5232 0.9007 0.2820; neighbours 1 P at 1.57 Å, 1 Sn at 2.16 Å, 1 Ca at 2.47 Å, 1 Sr at 2.84 Å
Volume 183.4 Å³ per formula unit, formation energy -2.851 eV/atom

FeNi2Ga
Space group Fm-3m (No. 225), 16 atoms in the conventional cell
Cell: a = 5.725 Å
Ga ×4 at 0.0000 0.0000 0.0000; neighbours 8 Ni at 2.48 Å, 6 Fe at 2.86 Å
Fe ×4 at 0.5000 0.5000 0.5000; neighbours 8 Ni at 2.48 Å, 6 Ga at 2.86 Å
Ni ×8 at 0.7500 0.2500 0.2500; neighbours 4 Ga at 2.48 Å, 4 Fe at 2.48 Å, 6 Ni at 2.86 Å
Volume 46.9 Å³ per formula unit, formation energy -0.260 eV/atom
Same arrangement of atoms: MgScCd2, Er2RuPt, Nb2CrOs, WMn2Al